Relaxed crystal structures (calculated, ±0.7 kcal/mol per atom)

LiMnO2
Space group P-1 (No. 2), 20 atoms in the conventional cell
Cell: a = 5.100 Å, b = 5.124 Å, c = 7.640 Å, α = 101.16 °, β = 108.21 °, γ = 101.06 °
Li ×1; neighbours 6 O at 2.04–2.25 Å
Li ×2; neighbours 6 O at 2.00–2.26 Å
Li ×2; neighbours 6 O at 2.00–2.48 Å
Mn ×1; neighbours 6 O at 1.92–2.30 Å
Mn ×2; neighbours 6 O at 1.86–2.00 Å, 1 Mn at 2.81 Å
Mn ×2; neighbours 6 O at 2.08–2.20 Å
O ×2; neighbours 4 Mn at 1.93–2.30 Å, 2 Li at 2.02–2.12 Å
O ×2; neighbours 4 Mn at 1.93–2.20 Å, 2 Li at 2.16–2.48 Å
O ×2; neighbours 2 Mn at 1.87–1.93 Å, 4 Li at 2.04–2.26 Å
O ×2; neighbours 3 Mn at 1.92–2.11 Å, 3 Li at 2.06–2.25 Å
O ×2; neighbours 2 Mn at 1.86–2.08 Å, 4 Li at 2.00–2.21 Å
Volume 35.8 Å³ per formula unit, formation energy −198 kcal/mol

Li3Mn2O5
Space group P-1 (No. 2), 20 atoms in the conventional cell
Cell: a = 2.899 Å, b = 7.664 Å, c = 8.027 Å, α = 104.88 °, β = 90.32 °, γ = 97.09 °
Li ×1; neighbours 6 O at 2.02–2.12 Å
Li ×1; neighbours 6 O at 2.00–2.11 Å
Li ×2; neighbours 5 O at 1.94–2.10 Å
Li ×2; neighbours 6 O at 2.02–2.23 Å
Mn ×2; neighbours 6 O at 1.79–2.00 Å
Mn ×2; neighbours 6 O at 1.88–2.23 Å, 1 Mn at 2.80 Å
O ×2; neighbours 3 Mn at 1.96–1.98 Å, 2 Li at 2.07–2.10 Å
O ×2; neighbours 2 Mn at 1.91 Å, 4 Li at 2.00–2.21 Å
O ×2; neighbours 3 Mn at 1.91–2.23 Å, 3 Li at 2.07–2.18 Å
O ×2; neighbours 1 Mn at 1.79 Å, 5 Li at 1.94–2.11 Å
O ×2; neighbours 3 Mn at 1.88–2.15 Å, 3 Li at 2.06–2.23 Å
Volume 85.5 Å³ per formula unit, formation energy −499 kcal/mol

Li9Mn7O16
Space group P-1 (No. 2), 32 atoms in the conventional cell
Cell: a = 2.946 Å, b = 4.996 Å, c = 19.511 Å, α = 91.90 °, β = 91.59 °, γ = 102.34 °
Li ×2; neighbours 5 O at 1.99–2.13 Å
Li ×2; neighbours 6 O at 2.06–2.18 Å
Li ×2; neighbours 6 O at 2.06–2.17 Å
Li ×2; neighbours 5 O at 1.99–2.19 Å
Li ×1; neighbours 6 O at 1.99–2.22 Å
Mn ×2; neighbours 6 O at 1.77–2.02 Å
Mn ×2; neighbours 6 O at 1.90–2.26 Å, 1 Mn at 2.81 Å
Mn ×2; neighbours 6 O at 1.91–2.24 Å, 2 Mn at 2.81 Å
Mn ×1; neighbours 6 O at 1.91–2.23 Å, 2 Mn at 2.81 Å
O ×2; neighbours 3 Mn at 1.94–2.02 Å, 2 Li at 2.06–2.19 Å
O ×2; neighbours 3 Mn at 1.92–2.26 Å, 3 Li at 2.06–2.18 Å
O ×2; neighbours 3 Mn at 1.91–2.24 Å, 3 Li at 2.06–2.17 Å
O ×2; neighbours 3 Mn at 1.91–2.23 Å, 3 Li at 2.06–2.17 Å
O ×2; neighbours 3 Mn at 1.91–2.22 Å, 3 Li at 2.07–2.18 Å
O ×2; neighbours 3 Mn at 1.90–2.18 Å, 3 Li at 2.03–2.09 Å
O ×2; neighbours 2 Mn at 1.91 Å, 3 Li at 1.99–2.11 Å
O ×2; neighbours 1 Mn at 1.77 Å, 5 Li at 1.99–2.22 Å
Volume 280.2 Å³ per formula unit, formation energy −1602 kcal/mol


Relaxed crystal structures (±0.03 eV per atom)

Li7Mn5O12
Space group P1 (No. 1), 24 atoms in the conventional cell
Cell: a = 5.731 Å, b = 5.803 Å, c = 7.595 Å, α = 81.94 °, β = 68.71 °, γ = 61.13 °
Li ×1 at 0.8448 0.6439 0.6770; neighbours 6 O at 1.99–2.43 Å
Li ×1 at 0.3432 0.1585 0.6649; neighbours 6 O at 2.01–2.21 Å
Li ×1 at 0.8362 0.1641 0.6669; neighbours 6 O at 2.01–2.13 Å
Li ×1 at 0.6597 0.8352 0.3349; neighbours 6 O at 2.01–2.17 Å
Li ×1 at 0.0016 0.5049 0.9972; neighbours 6 O at 2.01–2.18 Å
Li ×1 at 0.1616 0.3212 0.3441; neighbours 6 O at 1.99–2.39 Å
Li ×1 at 0.5100 0.0160 0.9769; neighbours 6 O at 2.06–2.45 Å
Mn ×1 at 0.3403 0.6658 0.6671; neighbours 6 O at 1.88–1.93 Å
Mn ×1 at 0.9954 0.0113 0.9943; neighbours 6 O at 1.91–2.14 Å
Mn ×1 at 0.6624 0.3258 0.3387; neighbours 6 O at 1.87–1.99 Å
Mn ×1 at 0.5013 0.4993 0.9973; neighbours 6 O at 1.89–2.17 Å
Mn ×1 at 0.1614 0.8369 0.3373; neighbours 6 O at 1.89–2.20 Å
O ×1 at 0.2531 0.9606 0.5075; neighbours 2 Mn at 1.89–1.92 Å, 4 Li at 2.02–2.21 Å
O ×1 at 0.4149 0.3677 0.8281; neighbours 2 Mn at 1.89–1.93 Å, 4 Li at 2.04–2.11 Å
O ×1 at 0.0456 0.1857 0.1700; neighbours 3 Mn at 1.91–2.18 Å, 3 Li at 2.06–2.29 Å
O ×1 at 0.5685 0.1766 0.1841; neighbours 3 Mn at 1.90–2.15 Å, 3 Li at 1.99–2.13 Å
O ×1 at 0.7259 0.4992 0.4970; neighbours 2 Mn at 1.90–1.92 Å, 4 Li at 2.10–2.14 Å
O ×1 at 0.9497 0.8280 0.8295; neighbours 2 Mn at 1.91 Å, 4 Li at 2.07–2.11 Å
O ×1 at 0.5622 0.6439 0.1838; neighbours 3 Mn at 1.95–1.99 Å, 3 Li at 2.07–2.45 Å
O ×1 at 0.0982 0.6956 0.1521; neighbours 3 Mn at 1.94–2.00 Å, 3 Li at 2.08–2.39 Å
O ×1 at 0.4286 0.8294 0.8130; neighbours 3 Mn at 1.88–2.17 Å, 3 Li at 1.99–2.06 Å
O ×1 at 0.2748 0.4860 0.5087; neighbours 3 Mn at 1.93–2.20 Å, 3 Li at 2.04–2.10 Å
O ×1 at 0.8963 0.3248 0.8542; neighbours 2 Mn at 1.91 Å, 4 Li at 2.01–2.21 Å
O ×1 at 0.7643 0.0197 0.4753; neighbours 2 Mn at 1.87–1.91 Å, 4 Li at 2.01–2.43 Å
Volume 205.9 Å³ per formula unit, formation energy -52.18 eV per formula unit

Li9Mn7O16
Space group P-1 (No. 2), 32 atoms in the conventional cell
Cell: a = 2.964 Å, b = 4.986 Å, c = 19.145 Å, α = 94.61 °, β = 90.62 °, γ = 93.84 °
Li ×2 at 0.9454 0.3336 0.8857; neighbours 6 O at 1.99–2.32 Å
Li ×2 at 0.5292 0.1882 0.1162; neighbours 6 O at 1.94–2.35 Å
Li ×2 at 0.1783 0.0619 0.3728; neighbours 6 O at 2.08–2.20 Å
Li ×2 at 0.6800 0.5611 0.3730; neighbours 6 O at 2.07–2.19 Å
Li ×1 at 0.5000 0.5000 0.0000; neighbours 6 O at 2.00–2.21 Å
Mn ×2 at 0.8885 0.6270 0.7526; neighbours 6 O at 1.91–2.24 Å, 2 Mn at 2.81 Å
Mn ×1 at 0.0000 0.0000 0.0000; neighbours 6 O at 1.84–1.98 Å
Mn ×2 at 0.7500 0.2500 0.5000; neighbours 6 O at 1.92–2.23 Å, 2 Mn at 2.81 Å
Mn ×2 at 0.3881 0.1268 0.7526; neighbours 6 O at 1.90–2.23 Å, 2 Mn at 2.81 Å
O ×2 at 0.4398 0.4618 0.8097; neighbours 3 Mn at 1.92–2.20 Å, 3 Li at 2.16–2.24 Å
O ×2 at 0.0307 0.3136 0.0577; neighbours 1 Mn at 1.84 Å, 5 Li at 1.97–2.21 Å
O ×2 at 0.6714 0.2073 0.3067; neighbours 3 Mn at 1.93–2.24 Å, 3 Li at 2.08–2.15 Å
O ×2 at 0.3091 0.0834 0.5584; neighbours 3 Mn at 1.92–2.23 Å, 3 Li at 2.10–2.20 Å
O ×2 at 0.9335 0.9641 0.8080; neighbours 3 Mn at 1.90–2.16 Å, 3 Li at 2.16–2.35 Å
O ×2 at 0.4951 0.8614 0.0538; neighbours 4 Li at 1.94–2.32 Å, 2 Mn at 1.95–1.98 Å
O ×2 at 0.1677 0.7073 0.3064; neighbours 3 Mn at 1.93–2.23 Å, 3 Li at 2.07–2.17 Å
O ×2 at 0.8090 0.5833 0.5584; neighbours 3 Mn at 1.92–2.23 Å, 3 Li at 2.10–2.19 Å
Volume 281.4 Å³ per formula unit, formation energy -68.19 eV per formula unit

Li2Mn4O9
Space group P-3c1 (No. 165), 30 atoms in the conventional cell
Cell: a = 4.824 Å, c = 13.298 Å
Li ×4 at 0.0000 0.0000 0.6502; neighbours 6 O at 1.97–2.09 Å
Mn ×4 at 0.3333 0.6667 0.5145; neighbours 6 O at 1.88–1.91 Å, 4 Mn at 2.64–2.81 Å
Mn ×4 at 0.3333 0.6667 0.8157; neighbours 6 O at 1.83–2.00 Å, 1 Mn at 2.64 Å
O ×6 at 0.0000 0.6664 0.2500; neighbours 2 Mn at 1.83 Å, 2 Li at 2.09 Å
O ×12 at 0.0301 0.6561 0.9198; neighbours 3 Mn at 1.88–2.00 Å, 1 Li at 1.97 Å
Volume 134.0 Å³ per formula unit, formation energy -29.02 eV per formula unit

Li7Mn5O12
Space group P2/m (No. 10), 24 atoms in the conventional cell
Cell: a = 5.122 Å, b = 2.815 Å, c = 14.353 Å, β = 92.84 °
Li ×1 at 0.5000 0.5000 0.5000; neighbours 6 O at 2.08–2.16 Å
Li ×1 at 0.0000 0.0000 0.0000; neighbours 6 O at 2.13–2.26 Å
Li ×1 at 0.5000 0.5000 0.0000; neighbours 6 O at 2.03–2.08 Å
Li ×2 at 0.1533 0.5000 0.8408; neighbours 6 O at 1.98–2.17 Å
Li ×2 at 0.3143 0.0000 0.6698; neighbours 6 O at 2.09–2.27 Å
Mn ×1 at 0.0000 0.0000 0.5000; neighbours 6 O at 1.93–2.23 Å, 2 Mn at 2.82 Å
Mn ×2 at 0.6285 0.0000 0.8424; neighbours 6 O at 1.77–2.14 Å, 2 Mn at 2.82 Å
Mn ×2 at 0.8066 0.5000 0.6706; neighbours 6 O at 1.92–2.26 Å, 2 Mn at 2.82 Å
O ×2 at 0.8048 0.5000 0.9090; neighbours 2 Mn at 1.90 Å, 4 Li at 2.08–2.13 Å
O ×2 at 0.9436 0.0000 0.7496; neighbours 3 Mn at 1.92–2.14 Å, 3 Li at 2.17–2.27 Å
O ×2 at 0.1481 0.5000 0.5774; neighbours 3 Mn at 1.93–2.26 Å, 3 Li at 2.09–2.16 Å
O ×2 at 0.3379 0.0000 0.4076; neighbours 3 Mn at 1.93–2.23 Å, 3 Li at 2.08–2.15 Å
O ×2 at 0.6495 0.0000 0.0892; neighbours 1 Mn at 1.77 Å, 5 Li at 1.98–2.26 Å
O ×2 at 0.5151 0.5000 0.2378; neighbours 3 Mn at 1.94–2.16 Å, 3 Li at 2.09 Å
Volume 206.7 Å³ per formula unit, formation energy -51.98 eV per formula unit